Mixtures of solids and their lowest-energy products at 0 K (calculated)

MnSe + In: no products of lower energy found
3 P2O5 + 10 Lu -> 6 P + 5 Lu2O3   -1200 ± 14 kcal/mol
AuCl3 + CaCl2: no products of lower energy found

---

Relaxed crystal structures (±0.03 eV per atom)

### Mn2SnSe4
Space group Pnma (No. 62), 28 atoms in the conventional cell
Cell: a = 13.535 Å, b = 7.835 Å, c = 6.495 Å
Mn ×4 at 0.5000 0.5000 0.5000; neighbours 6 Se at 2.66–2.77 Å
Mn ×4 at 0.7306 0.7500 0.9991; neighbours 6 Se at 2.65–2.83 Å
Sn ×4 at 0.9105 0.7500 0.4196; neighbours 4 Se at 2.49–2.53 Å
Se ×8 at 0.8299 0.5017 0.2372; neighbours 1 Sn at 2.53 Å, 3 Mn at 2.73–2.83 Å
Se ×4 at 0.9072 0.7500 0.8027; neighbours 1 Sn at 2.49 Å, 3 Mn at 2.66–2.71 Å
Se ×4 at 0.0778 0.7500 0.2455; neighbours 1 Sn at 2.53 Å, 3 Mn at 2.65–2.74 Å
Volume 172.2 Å³ per formula unit, formation energy -5.17 eV per formula unit

---

### Mn3Te2Se
Space group Immm (No. 71), 12 atoms in the conventional cell
Cell: a = 4.027 Å, b = 5.719 Å, c = 12.129 Å
Mn ×2 at 0.5000 0.5000 0.0000; neighbours 2 Se at 2.86 Å, 4 Te at 2.87 Å
Mn ×4 at 0.0000 0.0000 0.1515; neighbours 2 Se at 2.73 Å, 4 Te at 2.87–2.97 Å
Te ×4 at 0.0000 0.5000 0.1687; neighbours 6 Mn at 2.87–2.97 Å
Se ×2 at 0.0000 0.5000 0.5000; neighbours 6 Mn at 2.73–2.86 Å
Volume 139.7 Å³ per formula unit, formation energy -4.06 eV per formula unit

---

Crystal structures of MnSe2O5 (±7 meV/atom)

A) C2/c, 110.3 Å³ per formula unit, relative energy 2 meV/atom; a = 7.946 Å, b = 10.912 Å, c = 5.808 Å, β = 118.8 °
   Mn (0.000, 0.082, 0.750): 6 O at 2.15–2.20 Å
   Se (0.854, 0.358, 0.883): 3 O at 1.65–1.81 Å
   O (0.000, 0.420, 0.750): 2 Se at 1.81 Å
   O (0.809, 0.215, 0.774): 1 Se at 1.65 Å, 1 Mn at 2.15 Å
   O (0.655, 0.566, 0.176): 1 Se at 1.68 Å, 2 Mn at 2.18–2.20 Å

B) Pbcn, 112.5 Å³ per formula unit, relative energy 0 meV/atom; a = 6.783 Å, b = 10.584 Å, c = 6.266 Å
   Mn (0.000, 0.942, 0.750): 6 O at 2.16–2.19 Å
   Se (0.372, 0.845, 0.038): 3 O at 1.66–1.82 Å
   O (0.000, 0.429, 0.250): 2 Se at 1.82 Å
   O (0.304, 0.286, 0.662): 1 Se at 1.66 Å, 1 Mn at 2.19 Å
   O (0.334, 0.433, 0.044): 1 Se at 1.68 Å, 2 Mn at 2.16 Å

---

Mn selenides (±0.7 kcal/mol per atom of the compound)

MnSe: Se per Mn 1.00; formation energy per Mn -44 kcal/mol; formation energy per Se -44 kcal/mol. MnSe2: Se per Mn 2.00; formation energy per Mn -48 kcal/mol; formation energy per Se -24 kcal/mol.

MnSe + Se → MnSe2: -4 ± 3 kcal/mol, or -4 per Se

---

Relaxed crystal structure (±0.03 eV per atom)

### Li3Mn2Se4O12
Space group P-1 (No. 2), 42 atoms in the conventional cell
Cell: a = 7.455 Å, b = 8.136 Å, c = 10.235 Å, α = 74.04 °, β = 87.89 °, γ = 64.92 °
Li ×2 at 0.3442 0.5348 0.0816; neighbours 4 O at 1.89–1.99 Å
Li ×2 at 0.9707 0.3661 0.1845; neighbours 5 O at 1.99–2.23 Å
Li ×2 at 0.2438 0.5482 0.5825; neighbours 4 O at 1.95–2.12 Å
Mn ×2 at 0.0511 0.2941 0.7206; neighbours 6 O at 2.11–2.27 Å
Mn ×1 at 0.0000 0.0000 0.0000; neighbours 6 O at 1.88–2.23 Å
Mn ×1 at 0.0000 0.0000 0.5000; neighbours 6 O at 1.91–2.29 Å
Se ×2 at 0.2802 0.2074 0.0184; neighbours 3 O at 1.66–1.73 Å
Se ×2 at 0.3317 0.7411 0.2960; neighbours 3 O at 1.65–1.74 Å
Se ×2 at 0.6910 0.1752 0.2313; neighbours 3 O at 1.64–1.74 Å
Se ×2 at 0.2732 0.2409 0.4356; neighbours 3 O at 1.68–1.72 Å
O ×2 at 0.2773 0.2793 0.5885; neighbours 1 Se at 1.68 Å, 1 Li at 2.08 Å, 1 Mn at 2.11 Å
O ×2 at 0.0467 0.4075 0.3616; neighbours 1 Se at 1.69 Å, 2 Li at 2.07–2.12 Å, 1 Mn at 2.13 Å
O ×2 at 0.8154 0.0032 0.1485; neighbours 1 Se at 1.74 Å, 2 Mn at 2.01–2.22 Å
O ×2 at 0.2393 0.3498 0.1166; neighbours 1 Se at 1.66 Å, 2 Li at 1.92–2.06 Å
O ×2 at 0.1456 0.7542 0.4059; neighbours 1 Se at 1.74 Å, 1 Li at 2.00 Å, 2 Mn at 2.21–2.29 Å
O ×2 at 0.6355 0.3712 0.1066; neighbours 1 Se at 1.64 Å, 2 Li at 1.89–1.99 Å
O ×2 at 0.8823 0.1768 0.3198; neighbours 1 Se at 1.72 Å, 1 Mn at 1.96 Å, 1 Li at 2.08 Å
O ×2 at 0.1995 0.7399 0.1604; neighbours 1 Se at 1.74 Å, 1 Li at 1.94 Å, 2 Mn at 2.23–2.27 Å
O ×2 at 0.2349 0.0397 0.4777; neighbours 1 Se at 1.72 Å, 1 Mn at 1.91 Å
O ×2 at 0.0800 0.1556 0.0658; neighbours 1 Se at 1.73 Å, 1 Mn at 1.88 Å, 1 Li at 2.23 Å
O ×2 at 0.4875 0.5148 0.3504; neighbours 1 Se at 1.65 Å, 1 Li at 1.95 Å
O ×2 at 0.1979 0.3557 0.8607; neighbours 1 Se at 1.68 Å, 1 Li at 1.99 Å, 1 Mn at 2.12 Å
Volume 269.2 Å³ per formula unit, formation energy -33.11 eV per formula unit

---

Crystal structures of MnSeO3 (±7 meV/atom)

1) P2_1/c, 70.9 Å³ per formula unit, energy above the lowest 0 meV/atom
   Mn: 6 O at 2.09–2.41 Å
   Se: 3 O at 1.67–1.72 Å
   O: 1 Se at 1.67–1.72 Å, 1 to 3 Mn at 2.09–2.41 Å
2) P2_1/c, 72.7 Å³ per formula unit, energy above the lowest 8 meV/atom
   Mn: 6 O at 2.06–2.59 Å
   Se: 3 O at 1.66–1.71 Å
   O: 1 Se at 1.66–1.71 Å, 1 to 3 Mn at 2.06–2.59 Å
3) Pnma, 60.7 Å³ per formula unit, energy above the lowest 0 meV/atom
   Mn: 6 O at 2.17–2.26 Å
   Se: 3 O at 1.71 Å
   O: 1 Se at 1.71 Å, 2 Mn at 2.17–2.26 Å

---

Crystal structures of Li5Mn5Se8O24 (±30 kJ/mol)

a) P1, 551.1 Å³ per formula unit, relative energy 0.0 kJ/mol; a = 7.447 Å, b = 8.304 Å, c = 10.376 Å, α = 73.8 °, β = 88.2 °, γ = 64.0 °
   Li: 4 to 6 O at 1.89–2.47 Å
   Mn: 6 to 7 O at 1.91–2.53 Å
   Se: 3 O at 1.65–1.74 Å
   O: 1 Se at 1.65–1.74 Å, 0 to 3 Li at 1.89–2.47 Å, 0 to 2 Mn at 1.91–2.53 Å
b) P-1, 552.1 Å³ per formula unit, relative energy 1.7 kJ/mol; a = 8.283 Å, b = 10.385 Å, c = 13.522 Å, α = 82.2 °, β = 82.9 °, γ = 74.1 °
   Li: 4 to 5 O at 1.89–2.46 Å
   Mn: 6 O at 1.91–2.32 Å
   Se: 3 O at 1.65–1.74 Å
   O: 1 Se at 1.65–1.74 Å, 0 to 2 Mn at 1.91–2.32 Å, 0 to 2 Li at 1.89–2.46 Å

---

Median bond lengths in relaxed crystals

bond	neighbours	average length, median (Å)	average length, middle 80% (Å)	crystals	example
Mn(II)–Se	4	2.55	2.53–2.57	24	Na6MnSe4